# Relaxed crystal structure (calculated, machine-learned potential, ±0.05 eV/atom)

### Ti21Re25
Space group R-3c (No. 167), 276 atoms in the conventional cell
Cell: a = 24.836 Å, c = 8.440 Å
Ti ×18; neighbours 4 Re at 2.77–2.79 Å, 10 Ti at 2.93–3.91 Å
Ti ×36; neighbours 7 Re at 2.80–2.94 Å, 7 Ti at 2.93–3.41 Å
Ti ×36; neighbours 12 Re at 2.96–3.06 Å, 4 Ti at 3.00–3.14 Å
Ti ×36; neighbours 8 Re at 2.85–3.15 Å, 7 Ti at 2.87–3.91 Å
Re ×6; neighbours 6 Re at 2.62 Å, 6 Ti at 2.96 Å
Re ×18; neighbours 6 Re at 2.53–2.68 Å, 6 Ti at 2.97 Å
Re ×18; neighbours 4 Re at 2.55–2.61 Å, 8 Ti at 2.79–3.02 Å
Re ×36; neighbours 5 Re at 2.52–2.58 Å, 7 Ti at 2.89–3.06 Å
Re ×36; neighbours 5 Re at 2.49–2.61 Å, 7 Ti at 2.77–3.15 Å
Re ×36; neighbours 5 Re at 2.57–2.61 Å, 7 Ti at 2.85–3.04 Å
Volume 751.5 Å³ per formula unit, formation energy -0.224 eV/atom